Relaxed crystal structure (calculated, ±0.7 kcal/mol per atom)

Hg2GeS6Cl2O21
Space group P2_1/c (No. 14), 128 atoms in the conventional cell
Cell: a = 11.276 Å, b = 12.091 Å, c = 16.442 Å, β = 127.88 °
Hg ×4 at 0.3346 0.3514 0.1311; neighbours 2 Cl at 2.40–2.41 Å, 5 O at 2.51–2.73 Å
Hg ×4 at 0.3734 0.0887 0.2862; neighbours 2 Cl at 2.36 Å, 3 O at 2.60–2.65 Å
Ge ×4 at 0.2203 0.5503 0.3701; neighbours 6 O at 1.85–1.88 Å
S ×4 at 0.9763 0.4200 0.3604; neighbours 4 O at 1.41–1.64 Å
S ×4 at 0.3473 0.6533 0.2651; neighbours 4 O at 1.42–1.60 Å
S ×4 at 0.2255 0.3046 0.3997; neighbours 4 O at 1.41–1.61 Å
S ×4 at 0.0576 0.5626 0.1389; neighbours 4 O at 1.41–1.64 Å
S ×4 at 0.3741 0.6008 0.5968; neighbours 4 O at 1.42–1.60 Å
S ×4 at 0.2502 0.7771 0.4571; neighbours 4 O at 1.41–1.65 Å
Cl ×4 at 0.2031 0.2173 0.1581; neighbours 2 Hg at 2.36–2.41 Å
Cl ×4 at 0.4486 0.4677 0.0784; neighbours 2 Hg at 2.37–2.40 Å
O ×4 at 0.0464 0.3233 0.3314; neighbours 2 S at 1.61–1.64 Å
O ×4 at 0.8382 0.4459 0.2627; neighbours 1 S at 1.43 Å, 1 Hg at 2.64 Å
O ×4 at 0.3583 0.5862 0.3462; neighbours 1 S at 1.50 Å, 1 Ge at 1.88 Å
O ×4 at 0.1706 0.6687 0.1776; neighbours 2 S at 1.60–1.64 Å
O ×4 at 0.2716 0.4041 0.3696; neighbours 1 S at 1.51 Å, 1 Ge at 1.86 Å
O ×4 at 0.9768 0.3811 0.4411; neighbours 1 S at 1.41 Å
O ×4 at 0.2401 0.2068 0.3595; neighbours 1 S at 1.41 Å
O ×4 at 0.2889 0.3088 0.5060; neighbours 1 S at 1.43 Å, 1 Hg at 2.64 Å
O ×4 at 0.0894 0.5122 0.3982; neighbours 1 S at 1.51 Å, 1 Ge at 1.85 Å
O ×4 at 0.4048 0.5903 0.2229; neighbours 1 S at 1.43 Å, 1 Hg at 2.60 Å
O ×4 at 0.4005 0.7630 0.2966; neighbours 1 S at 1.42 Å, 1 Hg at 2.67 Å
O ×4 at 0.3777 0.5584 0.5123; neighbours 1 S at 1.50 Å, 1 Ge at 1.88 Å
O ×4 at 0.1724 0.6984 0.3665; neighbours 1 S at 1.51 Å, 1 Ge at 1.86 Å
O ×4 at 0.0588 0.5451 0.2298; neighbours 1 S at 1.50 Å, 1 Ge at 1.87 Å
O ×4 at 0.9179 0.6069 0.0558; neighbours 1 S at 1.41 Å, 1 Hg at 2.66 Å
O ×4 at 0.1249 0.4739 0.1245; neighbours 1 S at 1.42 Å, 1 Hg at 2.73 Å
O ×4 at 0.2566 0.7009 0.5428; neighbours 2 S at 1.60–1.65 Å
O ×4 at 0.5178 0.6469 0.6763; neighbours 1 S at 1.43 Å, 1 Hg at 2.51 Å
O ×4 at 0.4013 0.7972 0.4975; neighbours 1 S at 1.42 Å
O ×4 at 0.3108 0.5252 0.6264; neighbours 1 S at 1.42 Å, 1 Hg at 2.65 Å
O ×4 at 0.1526 0.8638 0.4375; neighbours 1 S at 1.41 Å
Volume 442.4 Å³ per formula unit, formation energy -966 kcal/mol